# Relaxed crystal structure (calculated, ±0.05 eV per atom)

Mg5Ce
Space group P-62m (No. 189), 6 atoms in the conventional cell
Cell: a = 5.962 Å, c = 4.967 Å
Ce ×1 at 0.0000 0.0000 0.0000; neighbours 18 Mg at 3.44–4.14 Å, 2 Ce at 4.97 Å
Mg ×3 at 0.5562 0.0000 0.5000; neighbours 8 Mg at 3.04 Å, 4 Ce at 3.63–4.14 Å
Mg ×2 at 0.6667 0.3333 0.0000; neighbours 9 Mg at 3.04–3.44 Å, 3 Ce at 3.44 Å
Volume 152.9 Å³ per formula unit, formation energy -0.27 eV per formula unit

---

# Relaxed crystal structures (±5 kJ/mol per atom)

### Mg2Ce
Space group Cmcm (No. 63), 12 atoms in the conventional cell
Cell: a = 4.980 Å, b = 12.621 Å, c = 5.130 Å
Ce ×4 at 0.5000 0.5934 0.7500; neighbours 12 Mg at 3.18–4.24 Å, 4 Ce at 3.48–4.98 Å
Mg ×4 at 0.5000 0.9027 0.7500; neighbours 4 Mg at 3.09–3.27 Å, 7 Ce at 3.46–3.90 Å
Mg ×4 at 0.0000 0.7577 0.7500; neighbours 4 Mg at 3.09–3.27 Å, 5 Ce at 3.18–4.24 Å
Volume 80.6 Å³ per formula unit, formation energy −19 kJ/mol

### MgCe3
Space group P-6m2 (No. 187), 4 atoms in the conventional cell
Cell: a = 3.378 Å, c = 11.936 Å
Ce ×1 at 0.6667 0.3333 0.0000; neighbours 18 Ce at 3.38–4.96 Å
Ce ×2 at 0.0000 0.0000 0.7430; neighbours 12 Ce at 3.38–4.96 Å, 3 Mg at 3.50 Å
Mg ×1 at 0.6667 0.3333 0.5000; neighbours 6 Mg at 3.38 Å, 6 Ce at 3.50 Å
Volume 117.9 Å³ per formula unit, formation energy 2 kJ/mol

### MgCe2
Space group Cmcm (No. 63), 12 atoms in the conventional cell
Cell: a = 3.461 Å, b = 18.109 Å, c = 5.506 Å
Ce ×4 at 0.5000 0.8991 0.7500; neighbours 10 Ce at 3.29–4.58 Å, 4 Mg at 3.44–3.67 Å
Ce ×4 at 0.5000 0.5737 0.7500; neighbours 10 Ce at 3.29–3.83 Å, 2 Mg at 3.39 Å
Mg ×4 at 0.0000 0.7348 0.7500; neighbours 6 Mg at 3.30–3.46 Å, 6 Ce at 3.39–3.67 Å
Volume 86.3 Å³ per formula unit, formation energy 2 kJ/mol